# Crystal structure (computed, machine-learned potential, ±0.03 eV per atom)

As2Te4SO2F12
Space group Pnma (No. 62), 84 atoms in the conventional cell
Cell: a = 8.669 Å, b = 9.938 Å, c = 18.459 Å
Te ×8 at 0.1670 0.3857 0.2851; neighbours 2 Te at 2.67–2.70 Å
Te ×8 at 0.1823 0.1164 0.4297; neighbours 2 Te at 2.66–2.67 Å
As ×4 at 0.6770 0.2500 0.4227; neighbours 6 F at 1.72–1.74 Å
As ×4 at 0.1136 0.2500 0.6424; neighbours 6 F at 1.72–1.74 Å
S ×4 at 0.4293 0.7500 0.3587; neighbours 2 O at 1.43 Å
O ×8 at 0.6570 0.3731 0.6436; neighbours 1 S at 1.43 Å
F ×4 at 0.4636 0.7500 0.5114; neighbours 1 As at 1.72 Å
F ×8 at 0.5773 0.3717 0.3750; neighbours 1 As at 1.73 Å
F ×8 at 0.9912 0.8723 0.4022; neighbours 1 As at 1.73 Å
F ×8 at 0.7803 0.6273 0.3152; neighbours 1 As at 1.72 Å
F ×8 at 0.7773 0.3726 0.4683; neighbours 1 As at 1.72 Å
F ×4 at 0.2565 0.7500 0.0705; neighbours 1 As at 1.74 Å
F ×4 at 0.5179 0.7500 0.2122; neighbours 1 As at 1.72 Å
F ×4 at 0.1835 0.7500 0.6448; neighbours 1 As at 1.74 Å
Volume 397.6 Å³ per formula unit, formation energy −36.54 eV per formula unit


# Crystal structure (±1.2 kcal/mol per atom)

In4TiN4
Space group P-1 (No. 2), 18 atoms in the conventional cell
Cell: a = 6.013 Å, b = 6.102 Å, c = 8.933 Å, α = 96.33 °, β = 100.03 °, γ = 118.88 °
Ti ×2 at 0.9187 0.6699 0.2642; neighbours 4 N at 1.88–2.08 Å
In ×2 at 0.6427 0.4268 0.8632; neighbours 4 N at 2.18–2.59 Å, 1 In at 2.86 Å
In ×2 at 0.2298 0.9368 0.0340; neighbours 3 N at 2.18–2.35 Å, 1 In at 2.86 Å
In ×2 at 0.4320 0.2117 0.4502; neighbours 4 N at 2.14–2.32 Å, 1 In at 2.77 Å
In ×2 at 0.9613 0.2001 0.3562; neighbours 3 N at 2.13–3.02 Å, 1 In at 2.77 Å
N ×2 at 0.6101 0.5684 0.3425; neighbours 1 Ti at 1.94 Å, 4 In at 2.18–3.02 Å
N ×2 at 0.7977 0.7579 0.0587; neighbours 1 Ti at 2.08 Å, 4 In at 2.18–2.59 Å
N ×2 at 0.9309 0.3846 0.1711; neighbours 1 Ti at 1.88 Å, 3 In at 2.13–2.34 Å
N ×2 at 0.7853 0.2119 0.5420; neighbours 1 Ti at 2.02 Å, 3 In at 2.13–2.28 Å
Volume 137.7 Å³ per formula unit, formation energy −12 kcal/mol